# Crystal structures (calculated, ±0.03 eV/atom)

MgHo2Se4
Space group Pca2_1 (No. 29), 56 atoms in the conventional cell
Cell: a = 13.118 Å, b = 7.794 Å, c = 13.226 Å
Ho ×4 at 0.6082 0.3805 0.6863; neighbours 6 Se at 2.77–2.84 Å
Ho ×4 at 0.6298 0.8803 0.3254; neighbours 6 Se at 2.75–2.86 Å
Ho ×4 at 0.6323 0.1247 0.9908; neighbours 7 Se at 2.82–3.08 Å
Ho ×4 at 0.6335 0.6244 0.9887; neighbours 7 Se at 2.81–3.06 Å
Mg ×4 at 0.6062 0.8741 0.6891; neighbours 6 Se at 2.65–2.82 Å
Mg ×4 at 0.6279 0.3729 0.3217; neighbours 6 Se at 2.66–2.78 Å
Se ×4 at 0.5110 0.3767 0.8780; neighbours 1 Mg at 2.77 Å, 4 Ho at 2.81–2.94 Å
Se ×4 at 0.5353 0.8754 0.1303; neighbours 1 Mg at 2.80 Å, 4 Ho at 2.84–3.00 Å
Se ×4 at 0.5180 0.8718 0.8701; neighbours 2 Mg at 2.66–2.78 Å, 3 Ho at 2.80–2.95 Å
Se ×4 at 0.5424 0.3718 0.1367; neighbours 2 Mg at 2.69–2.82 Å, 3 Ho at 2.84–3.02 Å
Se ×4 at 0.7127 0.3740 0.5043; neighbours 1 Mg at 2.66 Å, 3 Ho at 2.77–2.82 Å
Se ×4 at 0.7129 0.8752 0.5192; neighbours 1 Mg at 2.65 Å, 3 Ho at 2.79–2.84 Å
Se ×4 at 0.7304 0.6253 0.7782; neighbours 2 Mg at 2.77–2.79 Å, 3 Ho at 2.77–3.06 Å
Se ×4 at 0.7280 0.1276 0.7782; neighbours 2 Mg at 2.75–2.80 Å, 3 Ho at 2.75–3.08 Å
Volume 169.0 Å³ per formula unit, formation energy -1.974 eV/atom

MgHo2Se4
Space group Pnma (No. 62), 28 atoms in the conventional cell
Cell: a = 13.054 Å, b = 3.981 Å, c = 13.796 Å
Ho ×4 at 0.6169 0.7500 0.5761; neighbours 6 Se at 2.79–2.91 Å
Ho ×4 at 0.6384 0.7500 0.2035; neighbours 6 Se at 2.75–2.92 Å
Mg ×4 at 0.6128 0.2500 0.9528; neighbours 5 Se at 2.65–2.73 Å
Se ×4 at 0.5081 0.2500 0.1177; neighbours 3 Mg at 2.65–2.72 Å, 2 Ho at 2.87 Å
Se ×4 at 0.5286 0.7500 0.3827; neighbours 4 Ho at 2.81–2.91 Å
Se ×4 at 0.7251 0.7500 0.7509; neighbours 3 Ho at 2.75–2.79 Å
Se ×4 at 0.7602 0.2500 0.5146; neighbours 2 Mg at 2.73 Å, 3 Ho at 2.86–2.92 Å
Volume 179.2 Å³ per formula unit, formation energy -1.918 eV/atom